## Mg14MMn, M = Y, Zr, Nb and Cd, space group P-6m2 (No. 187) (computed, ±0.05 eV per atom)

compound  a (Å)  c (Å)   volume per formula unit (Å³)  formation energy (eV per formula unit)
Mg14YMn   6.449  10.214  367.9                         0.44
Mg14ZrMn  6.360  10.082  353.2                         0.80
Mg14NbMn  6.288  10.010  342.8                         1.64
Mg14CdMn  6.293  10.172  348.9                         0.24

## Mg14MMo, M = Ti, Cr, Mn and Zn, space group Amm2 (No. 38) (±1.2 kcal/mol per atom)

| compound | a (Å) | b (Å) | c (Å) | formation energy (kcal/mol) |
| --- | --- | --- | --- | --- |
| Mg14TiMo | 10.058 | 6.084 | 11.030 | 49 |
| Mg14CrMo | 10.008 | 6.167 | 10.885 | 62 |
| Mg14MnMo | 10.016 | 6.197 | 10.864 | 48 |
| Mg14ZnMo | 9.995 | 6.215 | 10.777 | 39 |